Relaxed crystal structure (calculated, ±3 kJ/mol per atom)

Na6Ca7TiS12O48
Space group P1 (No. 1), 222 atoms in the conventional cell
Cell: a = 8.882 Å, b = 15.292 Å, c = 22.332 Å, α = 89.49 °, β = 89.35 °, γ = 89.87 °
Na: neighbours 5 to 9 O at 2.17–3.05 Å
Ca: neighbours 6 to 9 O at 2.22–3.07 Å
Ti: neighbours 6 O at 1.88–2.02 Å
S: neighbours 4 O at 1.44–1.54 Å
O: neighbours 1 S at 1.44–1.54 Å, 0 to 2 Na at 2.17–3.05 Å, 0 to 2 Ca at 2.22–3.07 Å, 0 to 1 Ti at 1.88–2.02 Å
Volume 1011.0 Å³ per formula unit, formation energy -16275 kJ/mol

---

Relaxed crystal structures (±0.03 eV/atom)

### NaCaYS3O12
Space group R3c (No. 161), 108 atoms in the conventional cell
Cell: a = 8.993 Å, c = 23.341 Å
Na ×6 at 0.3333 0.6667 0.1637
Ca ×6 at 0.3333 0.6667 0.0189
Y ×6 at 0.3333 0.6667 0.3147
S ×18 at 0.3004 0.9947 0.2507
O ×18 at 0.2037 0.9794 0.3023
O ×18 at 0.4537 0.3222 0.0325
O ×18 at 0.3548 0.4872 0.0853
O ×18 at 0.3297 0.8465 0.2468
Volume 272.5 Å³ per formula unit, formation energy -2.373 eV/atom

### NaCaY3S6O24
Space group P3 (No. 143), 105 atoms in the conventional cell
Cell: a = 9.036 Å, c = 23.640 Å
Na ×1 at 0.3333 0.6667 0.0008
Na ×1 at 0.0000 0.0000 0.8343
Na ×1 at 0.0000 0.0000 0.3307
Ca ×1 at 0.3333 0.6667 0.3602
Ca ×1 at 0.3333 0.6667 0.8597
Ca ×1 at 0.0000 0.0000 0.9756
Y ×1 at 0.3333 0.6667 0.6516
Y ×1 at 0.3333 0.6667 0.1507
Y ×1 at 0.0000 0.0000 0.6847
Y ×1 at 0.0000 0.0000 0.1821
Y ×1 at 0.0000 0.0000 0.4779
Y ×1 at 0.6667 0.3333 0.0206
Y ×1 at 0.6667 0.3333 0.5176
Y ×1 at 0.6667 0.3333 0.3067
Y ×1 at 0.6667 0.3333 0.8141
S ×3 at 0.6355 0.6844 0.2535
S ×3 at 0.6353 0.9551 0.7559
S ×3 at 0.2888 0.9959 0.5824
S ×3 at 0.2897 0.3025 0.0794
S ×3 at 0.9635 0.3332 0.9175
S ×3 at 0.9443 0.6311 0.4119
O ×3 at 0.5638 0.7191 0.3029
O ×3 at 0.5583 0.8552 0.8064
O ×3 at 0.1300 0.6636 0.7053
O ×3 at 0.1405 0.4536 0.2016
O ×3 at 0.2183 0.0427 0.6308
O ×3 at 0.2028 0.2035 0.1305
O ×3 at 0.7738 0.9604 0.0294
O ×3 at 0.7857 0.8191 0.5325
O ×3 at 0.8571 0.3100 0.9677
O ×3 at 0.8439 0.5511 0.4633
O ×3 at 0.4459 0.2821 0.3618
O ×3 at 0.4759 0.1196 0.8673
O ×3 at 0.3864 0.4809 0.4105
O ×3 at 0.3541 0.8688 0.9258
O ×3 at 0.2917 0.8395 0.5952
O ×3 at 0.3185 0.4778 0.0858
O ×3 at 0.0246 0.8320 0.7490
O ×3 at 0.0001 0.1822 0.2481
O ×3 at 0.9791 0.1809 0.9093
O ×3 at 0.9928 0.8142 0.4126
O ×3 at 0.6870 0.1434 0.0752
O ×3 at 0.6721 0.5376 0.5716
O ×3 at 0.6244 0.5170 0.2569
O ×3 at 0.6543 0.1256 0.7600
Volume 557.1 Å³ per formula unit, formation energy -2.402 eV/atom

### Na2Ca3ZrS6O24
Space group P3 (No. 143), 108 atoms in the conventional cell
Cell: a = 8.914 Å, c = 23.328 Å
Na ×1 at 0.0000 0.0000 0.5066
Na ×1 at 0.0000 0.0000 0.0080
Na ×1 at 0.6667 0.3333 0.8350
Na ×1 at 0.6667 0.3333 0.3407
Na ×1 at 0.3333 0.6667 0.1731
Na ×1 at 0.3333 0.6667 0.6578
Ca ×1 at 0.0000 0.0000 0.6447
Ca ×1 at 0.0000 0.0000 0.1519
Ca ×1 at 0.6667 0.3333 0.6858
Ca ×1 at 0.6667 0.3333 0.1887
Ca ×1 at 0.6667 0.3333 0.9809
Ca ×1 at 0.6667 0.3333 0.4892
Ca ×1 at 0.3333 0.6667 0.5174
Ca ×1 at 0.3333 0.6667 0.3143
Ca ×1 at 0.3333 0.6667 0.8068
Zr ×1 at 0.0000 0.0000 0.3489
Zr ×1 at 0.0000 0.0000 0.8551
Zr ×1 at 0.3333 0.6667 0.0175
S ×3 at 0.3046 0.0053 0.2493
S ×3 at 0.2974 0.2804 0.7564
S ×3 at 0.9807 0.3426 0.5856
S ×3 at 0.9729 0.6380 0.0783
S ×3 at 0.6332 0.6777 0.9159
S ×3 at 0.6396 0.9744 0.4102
O ×3 at 0.1909 0.9969 0.2979
O ×3 at 0.1987 0.1845 0.8113
O ×3 at 0.8349 0.0521 0.7090
O ×3 at 0.7997 0.7607 0.1964
O ×3 at 0.8979 0.3577 0.6380
O ×3 at 0.8886 0.5336 0.1281
O ×3 at 0.4367 0.3163 0.0252
O ×3 at 0.4721 0.0888 0.5348
O ×3 at 0.5375 0.6827 0.9681
O ×3 at 0.5590 0.8622 0.4589
O ×3 at 0.0975 0.6437 0.3569
O ×3 at 0.1391 0.4539 0.8652
O ×3 at 0.0086 0.8259 0.4037
O ×3 at 0.0260 0.1910 0.9197
O ×3 at 0.9512 0.1646 0.5801
O ×3 at 0.0101 0.8164 0.0830
O ×3 at 0.6781 0.1536 0.7653
O ×3 at 0.6663 0.5199 0.2605
O ×3 at 0.6492 0.5236 0.9171
O ×3 at 0.6696 0.1491 0.4181
O ×3 at 0.3536 0.5007 0.0733
O ×3 at 0.2960 0.8315 0.5892
O ×3 at 0.2987 0.8389 0.2451
O ×3 at 0.2836 0.4360 0.7519
Volume 535.0 Å³ per formula unit, formation energy -2.285 eV/atom

### Na2Ca5Zr3S12O48
Space group P1 (No. 1), 210 atoms in the conventional cell
Cell: a = 8.882 Å, b = 15.171 Å, c = 23.586 Å, α = 90.16 °, β = 90.09 °, γ = 90.39 °
Na: neighbours 4 to 7 O at 2.26–2.98 Å
Ca: neighbours 6 to 7 O at 2.23–3.12 Å
Zr: neighbours 6 O at 2.00–2.16 Å
S: neighbours 4 O at 1.43–1.53 Å
O: neighbours 1 S at 1.43–1.53 Å, 0 to 2 Ca at 2.23–3.12 Å, 0 to 1 Zr at 2.00–2.16 Å, 0 to 1 Na at 2.26–2.98 Å
Volume 1059.4 Å³ per formula unit, formation energy -2.278 eV/atom